Relaxed crystal structures (calculated, from a machine-learned potential, ±0.07 eV per atom)

### Ti2Ge
Space group F-43m (No. 216), 12 atoms in the conventional cell
Cell: a = 6.191 Å
Ti ×4 at 0.7500 0.2500 0.7500; neighbours 4 Ti at 2.68 Å, 4 Ge at 2.68 Å
Ti ×4 at 0.0000 0.0000 0.0000; neighbours 4 Ti at 2.68 Å, 6 Ge at 3.10 Å
Ge ×4 at 0.5000 0.5000 0.5000; neighbours 10 Ti at 2.68–3.10 Å
Volume 59.3 Å³ per formula unit, formation energy 1.10 eV per formula unit

---

### KClO3
Space group R3m (No. 160), 15 atoms in the conventional cell
Cell: a = 5.692 Å, c = 8.375 Å
K ×3 at 0.3333 0.6667 0.6949; neighbours 9 O at 2.84–2.94 Å, 6 Cl at 3.52–3.62 Å
Cl ×3 at 0.3333 0.6667 0.1791; neighbours 3 O at 1.49 Å, 6 K at 3.52–3.62 Å
O ×9 at 0.4728 0.9456 0.1115; neighbours 1 Cl at 1.49 Å, 3 K at 2.84–2.94 Å
Volume 78.3 Å³ per formula unit, formation energy -4.20 eV per formula unit

---

### CsMg6Y
Space group Amm2 (No. 38), 16 atoms in the conventional cell
Cell: a = 5.488 Å, b = 7.271 Å, c = 11.643 Å
Cs ×2 at 0.0000 0.5000 0.1268; neighbours 12 Mg at 3.32–4.19 Å, 2 Y at 3.73 Å, 2 Cs at 5.49 Å
Y ×2 at 0.5000 0.5000 0.3435; neighbours 10 Mg at 3.24–3.64 Å, 2 Cs at 3.73 Å
Mg ×4 at 0.5000 0.2079 0.0924; neighbours 7 Mg at 3.02–3.52 Å, 2 Y at 3.27–3.61 Å, 2 Cs at 3.49 Å
Mg ×2 at 0.5000 0.5000 0.8544; neighbours 10 Mg at 3.39–3.49 Å, 2 Y at 3.64 Å, 2 Cs at 4.19 Å
Mg ×4 at 0.0000 0.2165 0.9037; neighbours 6 Mg at 3.15–3.52 Å, 2 Y at 3.24 Å, 2 Cs at 3.32–3.59 Å
Mg ×2 at 0.0000 0.5000 0.6832; neighbours 8 Mg at 3.29–3.39 Å, 2 Cs at 3.69 Å
Volume 232.3 Å³ per formula unit, formation energy 2.08 eV per formula unit

---

### BaNd2S4
Space group I-42d (No. 122), 28 atoms in the conventional cell
Cell: a = 8.743 Å, c = 8.711 Å
Ba ×4 at 0.5000 0.5000 0.5000; neighbours 8 S at 3.03–3.18 Å
Nd ×8 at 0.2500 0.3766 0.8750; neighbours 8 S at 2.82–3.18 Å
S ×16 at 0.6680 0.5776 0.1852; neighbours 4 Nd at 2.82–3.18 Å, 2 Ba at 3.03–3.18 Å
Volume 166.5 Å³ per formula unit, formation energy -16.87 eV per formula unit

---

### SnH16Cl4O8
Space group C2/c (No. 15), 116 atoms in the conventional cell
Cell: a = 15.755 Å, b = 7.883 Å, c = 12.339 Å, β = 119.58 °
Sn ×4 at 0.5000 0.6326 0.2500; neighbours 2 O at 2.11 Å, 4 Cl at 2.38 Å
H ×8 at 0.5375 0.3377 0.3820; neighbours 1 O at 0.99 Å
H ×8 at 0.4338 0.4113 0.3653; neighbours 1 O at 1.00 Å
H ×8 at 0.5818 0.0673 0.4061; neighbours 1 O at 0.97 Å
H ×8 at 0.6574 0.1723 0.3852; neighbours 1 O at 0.98 Å
H ×8 at 0.3302 0.3266 0.4267; neighbours 1 O at 0.97 Å
H ×8 at 0.2779 0.5813 0.3460; neighbours 1 O at 0.98 Å
H ×8 at 0.3028 0.7491 0.4217; neighbours 1 O at 0.97 Å
H ×8 at 0.2928 0.3059 0.2834; neighbours 1 O at 0.99 Å
Cl ×8 at 0.6724 0.6040 0.3771; neighbours 1 Sn at 2.38 Å
Cl ×8 at 0.5147 0.8377 0.1172; neighbours 1 Sn at 2.39 Å
O ×8 at 0.4956 0.4397 0.3651; neighbours 2 H at 0.99 Å, 1 Sn at 2.11 Å
O ×8 at 0.3303 0.3797 0.3562; neighbours 2 H at 0.97–0.99 Å
O ×8 at 0.2507 0.6914 0.3496; neighbours 2 H at 0.97 Å
O ×8 at 0.6121 0.1776 0.4185; neighbours 2 H at 0.97–0.98 Å
Volume 333.2 Å³ per formula unit, formation energy -33.29 eV per formula unit

---

### LiFe8B8O24
Space group P1 (No. 1), 41 atoms in the conventional cell
Cell: a = 5.132 Å, b = 5.175 Å, c = 19.949 Å, α = 89.41 °, β = 88.49 °, γ = 60.76 °
Li ×1 at 0.6754 0.3500 0.0742; neighbours 4 O at 1.89–2.08 Å
Fe ×1 at 0.6856 0.9851 0.1875; neighbours 5 O at 1.86–2.07 Å
Fe ×1 at 0.6746 0.9854 0.6887; neighbours 5 O at 1.83–2.02 Å
Fe ×1 at 0.0147 0.6820 0.0607; neighbours 5 O at 1.91–2.10 Å
Fe ×1 at 0.9939 0.6726 0.5639; neighbours 5 O at 1.82–2.03 Å
Fe ×1 at 0.0029 0.3298 0.4388; neighbours 5 O at 1.82–2.05 Å
Fe ×1 at 0.0014 0.3255 0.9394; neighbours 5 O at 1.85–2.07 Å
Fe ×1 at 0.3252 0.0145 0.3145; neighbours 5 O at 1.83–2.03 Å
Fe ×1 at 0.3193 0.9954 0.8153; neighbours 5 O at 1.83–2.05 Å
B ×1 at 0.3461 0.0033 0.0631; neighbours 3 O at 1.35–1.39 Å
B ×1 at 0.3361 0.0045 0.5637; neighbours 3 O at 1.34–1.39 Å
B ×1 at 0.0167 0.3340 0.1849; neighbours 3 O at 1.35–1.38 Å
B ×1 at 0.0031 0.3300 0.6893; neighbours 3 O at 1.34–1.39 Å
B ×1 at 0.9987 0.6700 0.3131; neighbours 3 O at 1.34–1.39 Å
B ×1 at 0.9886 0.6513 0.8155; neighbours 3 O at 1.34–1.39 Å
B ×1 at 0.6614 0.9975 0.4386; neighbours 3 O at 1.34–1.39 Å
B ×1 at 0.6630 0.9963 0.9405; neighbours 3 O at 1.35–1.39 Å
O ×1 at 0.2733 0.1310 0.2163; neighbours 1 B at 1.38 Å, 2 Fe at 1.94–2.03 Å
O ×1 at 0.2665 0.1251 0.7190; neighbours 1 B at 1.39 Å, 2 Fe at 1.93–2.01 Å
O ×1 at 0.0987 0.2586 0.0404; neighbours 1 B at 1.39 Å, 2 Fe at 2.06–2.07 Å, 1 Li at 2.08 Å
O ×1 at 0.5868 0.0273 0.0865; neighbours 1 B at 1.39 Å, 1 Li at 1.95 Å, 2 Fe at 2.07–2.10 Å
O ×1 at 0.1335 0.2704 0.5347; neighbours 1 B at 1.39 Å, 2 Fe at 1.93–2.01 Å
O ×1 at 0.5907 0.9887 0.5904; neighbours 1 B at 1.39 Å, 2 Fe at 1.97–2.02 Å
O ×1 at 0.9951 0.5974 0.1633; neighbours 1 B at 1.38 Å, 2 Fe at 1.91–2.10 Å
O ×1 at 0.7089 0.2293 0.4365; neighbours 1 B at 1.34 Å, 1 Fe at 1.82 Å
O ×1 at 0.9924 0.5847 0.6630; neighbours 1 B at 1.39 Å, 2 Fe at 1.97–2.02 Å
O ×1 at 0.6925 0.2394 0.9481; neighbours 1 B at 1.35 Å, 1 Fe at 1.85 Å
O ×1 at 0.7943 0.2748 0.1720; neighbours 1 B at 1.35 Å, 1 Fe at 1.86 Å, 1 Li at 2.04 Å
O ×1 at 0.7709 0.2815 0.6861; neighbours 1 B at 1.34 Å, 1 Fe at 1.83 Å
O ×1 at 0.2342 0.7138 0.3157; neighbours 1 B at 1.34 Å, 1 Fe at 1.83 Å
O ×1 at 0.2191 0.7017 0.8213; neighbours 1 B at 1.34 Å, 1 Fe at 1.83 Å
O ×1 at 0.3560 0.7384 0.0630; neighbours 1 B at 1.35 Å, 1 Li at 1.89 Å, 1 Fe at 1.91 Å
O ×1 at 0.0059 0.4158 0.3385; neighbours 1 B at 1.39 Å, 2 Fe at 1.97–2.05 Å
O ×1 at 0.2883 0.7729 0.5651; neighbours 1 B at 1.34 Å, 1 Fe at 1.82 Å
O ×1 at 0.9973 0.3942 0.8401; neighbours 1 B at 1.39 Å, 2 Fe at 1.97–2.01 Å
O ×1 at 0.4057 0.0135 0.4121; neighbours 1 B at 1.39 Å, 2 Fe at 1.97–2.00 Å
O ×1 at 0.4070 0.0142 0.9142; neighbours 1 B at 1.39 Å, 2 Fe at 1.97–2.05 Å
O ×1 at 0.8641 0.7319 0.4674; neighbours 1 B at 1.39 Å, 2 Fe at 1.93–2.03 Å
O ×1 at 0.8828 0.7248 0.9627; neighbours 1 B at 1.38 Å, 2 Fe at 1.91–2.06 Å
O ×1 at 0.7339 0.8819 0.2847; neighbours 1 B at 1.39 Å, 2 Fe at 1.94–2.00 Å
O ×1 at 0.7272 0.8562 0.7856; neighbours 1 B at 1.39 Å, 2 Fe at 1.93–2.02 Å
Volume 462.1 Å³ per formula unit, formation energy -86.76 eV per formula unit

---

### LaTh3Ru8
Space group R3m (No. 160), 36 atoms in the conventional cell
Cell: a = 5.397 Å, c = 26.406 Å
La ×3 at 0.3333 0.6667 0.5412; neighbours 12 Ru at 3.16–3.18 Å, 4 Th at 3.27 Å
Th ×3 at 0.0000 0.0000 0.3755; neighbours 12 Ru at 3.14–3.17 Å, 4 Th at 3.32 Å
Th ×3 at 0.3333 0.6667 0.6652; neighbours 12 Ru at 3.13–3.17 Å, 1 La at 3.27 Å, 3 Th at 3.32 Å
Th ×3 at 0.0000 0.0000 0.5015; neighbours 12 Ru at 3.15–3.20 Å, 3 La at 3.29 Å, 1 Th at 3.33 Å
Ru ×9 at 0.3352 0.1676 0.6050; neighbours 6 Ru at 2.68–2.71 Å, 4 Th at 3.13–3.15 Å, 2 La at 3.18 Å
Ru ×9 at 0.9982 0.4991 0.4367; neighbours 6 Ru at 2.68–2.71 Å, 5 Th at 3.14–3.20 Å, 1 La at 3.17 Å
Ru ×3 at 0.6667 0.3333 0.5208; neighbours 6 Ru at 2.71 Å, 3 Th at 3.16 Å, 3 La at 3.16 Å
Ru ×3 at 0.3333 0.6667 0.3541; neighbours 6 Ru at 2.68 Å, 6 Th at 3.17 Å
Volume 222.1 Å³ per formula unit, formation energy -2.60 eV per formula unit

---

### CuDy2W4O16
Space group C2/c (No. 15), 92 atoms in the conventional cell
Cell: a = 19.352 Å, b = 5.615 Å, c = 10.980 Å, β = 111.59 °
Dy ×8 at 0.6505 0.8233 0.9590; neighbours 8 O at 2.21–3.17 Å
Cu ×4 at 0.0000 0.6596 0.7500; neighbours 6 O at 2.05–2.34 Å
W ×8 at 0.8137 0.8689 0.7132; neighbours 6 O at 1.77–2.28 Å
W ×8 at 0.9452 0.8043 0.4092; neighbours 6 O at 1.74–2.17 Å
O ×8 at 0.7470 0.6820 0.7393; neighbours 2 W at 1.77–2.28 Å, 1 Dy at 3.17 Å
O ×8 at 0.8699 0.6516 0.6756; neighbours 1 W at 1.78 Å, 1 Dy at 2.30 Å, 1 Cu at 2.34 Å
O ×8 at 0.8697 0.9171 0.8974; neighbours 2 W at 1.93–2.11 Å, 1 Dy at 2.22 Å
O ×8 at 0.6056 0.6247 0.7730; neighbours 2 W at 1.92–2.09 Å, 1 Dy at 2.21 Å
O ×8 at 0.9896 0.8818 0.5906; neighbours 2 W at 1.91–2.17 Å, 1 Cu at 2.10 Å
O ×8 at 0.5134 0.8837 0.8792; neighbours 1 W at 1.81 Å, 1 Cu at 2.05 Å, 1 Dy at 2.49 Å
O ×8 at 0.6185 0.9042 0.5793; neighbours 1 W at 1.74 Å, 1 Dy at 2.25 Å
O ×8 at 0.7326 0.5172 0.9480; neighbours 1 W at 1.86 Å, 2 Dy at 2.29–2.37 Å
Volume 277.4 Å³ per formula unit, formation energy -58.35 eV per formula unit